Relaxed crystal structures (calculated, from a machine-learned potential, ±0.03 eV per atom)

### Sn3Se
Space group Fm-3m (No. 225), 16 atoms in the conventional cell
Cell: a = 7.325 Å
Sn ×8 at 0.2500 0.2500 0.7500; neighbours 4 Se at 3.17 Å, 4 Sn at 3.17 Å
Sn ×4 at 0.0000 0.0000 0.0000; neighbours 8 Sn at 3.17 Å
Se ×4 at 0.0000 0.5000 0.0000; neighbours 8 Sn at 3.17 Å
Volume 98.2 Å³ per formula unit, formation energy 0.14 eV per formula unit
Same arrangement of atoms: AuBi3, Re3H, Sn3Bi

### SnSe
Space group P2_1/m (No. 11), 4 atoms in the conventional cell
Cell: a = 4.349 Å, b = 4.148 Å, c = 6.078 Å, β = 108.79 °
Sn ×2 at 0.7989 0.2500 0.2628; neighbours 6 Se at 2.74–3.45 Å
Se ×2 at 0.3440 0.7500 0.2102; neighbours 6 Sn at 2.74–3.45 Å
Volume 51.9 Å³ per formula unit, formation energy -0.97 eV per formula unit

### SnSe
Space group Cmmm (No. 65), 8 atoms in the conventional cell
Cell: a = 5.781 Å, b = 12.032 Å, c = 2.989 Å
Sn ×4 at 0.0000 0.3680 0.0000; neighbours 3 Se at 2.69–2.89 Å
Se ×4 at 0.0000 0.1441 0.0000; neighbours 3 Sn at 2.69–2.89 Å
Volume 52.0 Å³ per formula unit, formation energy -0.36 eV per formula unit

### SnSe2
Space group P-3m1 (No. 164), 3 atoms in the conventional cell
Cell: a = 3.798 Å, c = 6.134 Å
Sn ×1 at 0.0000 0.0000 0.5000; neighbours 6 Se at 2.70 Å
Se ×2 at 0.6667 0.3333 0.2445; neighbours 3 Sn at 2.70 Å
Volume 76.6 Å³ per formula unit, formation energy -1.30 eV per formula unit
Same arrangement of atoms: CaI2, MgCl2, CoI2, FeO2

### SnSe
Space group Cm (No. 8), 16 atoms in the conventional cell
Cell: a = 19.041 Å, b = 3.940 Å, c = 6.498 Å, β = 104.78 °
Sn ×2 at 0.1344 0.0000 0.7974; neighbours 4 Se at 2.71–3.58 Å
Sn ×2 at 0.9118 0.0000 0.2953; neighbours 5 Se at 2.66–3.35 Å
Sn ×2 at 0.9277 0.5000 0.8719; neighbours 4 Se at 2.70–3.21 Å
Sn ×2 at 0.1121 0.5000 0.2592; neighbours 3 Se at 2.71–2.77 Å
Se ×2 at 0.1991 0.0000 0.4708; neighbours 3 Sn at 2.71 Å
Se ×2 at 0.8533 0.0000 0.6265; neighbours 3 Sn at 2.66–2.70 Å
Se ×2 at 0.8211 0.5000 0.0936; neighbours 4 Sn at 2.73–3.58 Å
Se ×2 at 0.0425 0.5000 0.5851; neighbours 6 Sn at 2.76–3.35 Å
Volume 58.9 Å³ per formula unit, formation energy -0.71 eV per formula unit

### Sr4Sn2Se9
Space group Pbam (No. 55), 60 atoms in the conventional cell
Cell: a = 11.912 Å, b = 16.081 Å, c = 8.572 Å
Sr ×8 at 0.6128 0.1736 0.2466; neighbours 8 Se at 3.12–3.29 Å
Sr ×8 at 0.7554 0.4275 0.7487; neighbours 8 Se at 3.14–3.27 Å
Sn ×4 at 0.4103 0.3210 0.0000; neighbours 4 Se at 2.51–2.54 Å
Sn ×4 at 0.4518 0.3962 0.5000; neighbours 6 Se at 2.51–3.28 Å
Se ×4 at 0.2402 0.9306 0.0000; neighbours 1 Sn at 2.51 Å, 4 Sr at 3.14–3.22 Å
Se ×8 at 0.6305 0.7491 0.2575; neighbours 2 Sn at 2.53–3.28 Å, 3 Sr at 3.16–3.29 Å
Se ×4 at 0.6328 0.3141 0.5000; neighbours 1 Sn at 2.53 Å, 4 Sr at 3.14–3.16 Å
Se ×4 at 0.5000 0.5000 0.7274; neighbours 2 Sn at 2.63 Å, 2 Sr at 3.26 Å
Se ×4 at 0.9640 0.4296 0.5000; neighbours 1 Se at 2.42 Å, 4 Sr at 3.26–3.27 Å
Se ×4 at 0.7449 0.0746 0.5000; neighbours 1 Sn at 2.51 Å, 4 Sr at 3.12–3.18 Å
Se ×4 at 0.0401 0.5690 0.0000; neighbours 1 Se at 2.42 Å, 4 Sr at 3.25 Å
Se ×4 at 0.1231 0.1787 0.0000; neighbours 1 Sn at 2.54 Å, 4 Sr at 3.17 Å
Volume 410.5 Å³ per formula unit, formation energy -22.00 eV per formula unit

### SnTcSe
Space group I4mm (No. 107), 6 atoms in the conventional cell
Cell: a = 3.064 Å, c = 12.608 Å
Tc ×2 at 0.0000 0.0000 0.0635; neighbours 4 Se at 2.52 Å
Sn ×2 at 0.0000 0.0000 0.7256; neighbours 1 Se at 3.33 Å
Se ×2 at 0.5000 0.5000 0.9611; neighbours 4 Tc at 2.52 Å, 1 Sn at 3.33 Å
Volume 59.2 Å³ per formula unit, formation energy -0.31 eV per formula unit

### Sn4Te3Se
Space group P3m1 (No. 156), 8 atoms in the conventional cell
Cell: a = 4.108 Å, c = 17.768 Å
Sn ×1 at 0.0000 0.0000 0.8357; neighbours 3 Te at 2.93 Å, 3 Se at 3.58 Å
Sn ×1 at 0.0000 0.0000 0.5806; neighbours 3 Te at 2.93 Å
Sn ×1 at 0.0000 0.0000 0.3261; neighbours 3 Te at 2.93 Å
Sn ×1 at 0.0000 0.0000 0.0693; neighbours 3 Se at 2.79 Å
Te ×1 at 0.3333 0.6667 0.7388; neighbours 3 Sn at 2.93 Å
Te ×1 at 0.3333 0.6667 0.4836; neighbours 3 Sn at 2.93 Å
Te ×1 at 0.3333 0.6667 0.2293; neighbours 3 Sn at 2.93 Å
Se ×1 at 0.3333 0.6667 0.9865; neighbours 6 Sn at 2.79–3.58 Å
Volume 259.8 Å³ per formula unit, formation energy -1.92 eV per formula unit

* * *

Relaxed crystal structure (±0.03 eV/atom)

Sn4TeSe3
Space group Pm (No. 6), 8 atoms in the conventional cell
Cell: a = 4.580 Å, b = 4.173 Å, c = 11.532 Å, β = 90.02 °
Sn ×1 at 0.5670 0.0000 0.6208; neighbours 1 Se at 2.74 Å, 4 Te at 2.93–3.30 Å
Sn ×1 at 0.8942 0.0000 0.1183; neighbours 6 Se at 2.72–3.47 Å
Sn ×1 at 0.3901 0.5000 0.3760; neighbours 5 Se at 2.75–3.47 Å
Sn ×1 at 0.1280 0.5000 0.8927; neighbours 5 Se at 2.78–3.51 Å, 1 Te at 2.95 Å
Te ×1 at 0.0126 0.5000 0.6411; neighbours 5 Sn at 2.93–3.30 Å
Se ×1 at 0.5187 0.0000 0.8578; neighbours 6 Sn at 2.74–3.51 Å
Se ×1 at 0.9924 0.0000 0.3514; neighbours 5 Sn at 2.72–3.47 Å
Se ×1 at 0.4971 0.5000 0.1418; neighbours 6 Sn at 2.75–3.47 Å
Volume 220.4 Å³ per formula unit, formation energy -0.432 eV/atom